## Pb–O compounds (computed, from a machine-learned potential, ±0.7 kcal/mol per atom of the compound)

compound  O per Pb  formation energy per Pb (kcal/mol)  formation energy per O (kcal/mol)
PbO       1.00      -52                                 -52
Pb3O4     1.33      -58                                 -44
Pb2O3     1.50      -60                                 -40
PbO2      2.00      -65                                 -32

4 Pb3O4 + O2 -> 6 Pb2O3: -20 ± 14 kcal/mol, or -10 per O
2 Pb2O3 + O2 → 4 PbO2: -20 ± 5 kcal/mol, or -10 per O


## Pb–Se compounds (±3 kJ/mol per atom of the compound)

| compound | Se per Pb | formation energy per Pb (kJ/mol) | formation energy per Se (kJ/mol) |
| --- | --- | --- | --- |
| PbSe | 1.00 | -98 | -98 |
| PbSe2 | 2.00 | -93 | -47 |

PbSe + Se -> PbSe2: 4 ± 11 kJ/mol, or 4 per Se


## Pd–F compounds (±0.7 kcal/mol per atom of the compound)

compound  F per Pd  formation energy per Pd (kcal/mol)  formation energy per F (kcal/mol)
PdF2      2.00      −86                                 −43
PdF3      3.00      −116                                −39
PdF4      4.00      −131                                −33

2 PdF2 + F2 → 2 PdF3: −60 ± 4 kcal/mol, or −30 per F
2 PdF3 + F2 → 2 PdF4: −30 ± 5 kcal/mol, or −15 per F


## Pd–H compounds (±1.2 kcal/mol per atom of the compound)

compound  H per Pd  formation energy per Pd (kcal/mol)  formation energy per H (kcal/mol)
Pd3H      0.33      0                                   -1
Pd4H3     0.75      -2                                  -2
PdH       1.00      -2                                  -2

8 Pd3H + 5 H2 -> 6 Pd4H3: -33 ± 50 kcal/mol, or -3 per H


## Pm–S compounds (±0.03 eV per atom of the compound)

compound: PmS, Pm2S3, PmS2
S per Pm: 1.00, 1.50, 2.00
formation energy per Pm (eV): -4.79, -5.90, -6.27
formation energy per S (eV): -4.79, -3.93, -3.14

Pm2S3 + S → 2 PmS2: -0.74 ± 0.2 eV, or -0.74 per S


## Pm–I compounds (±0.7 kcal/mol per atom of the compound)

compound  I per Pm  formation energy per Pm (kcal/mol)  formation energy per I (kcal/mol)
PmI       1.00      -51                                 -51
PmI3      3.00      -144                                -48